## Relaxed crystal structures (computed, ±1.2 kcal/mol per atom)

### Co8Cu7Mo12O48
Space group Pm (No. 6), 75 atoms in the conventional cell
Cell: a = 5.076 Å, b = 10.493 Å, c = 17.835 Å, β = 90.65 °
Co ×2 at 0.7441 0.3255 0.0278; neighbours 6 O at 2.02–2.17 Å
Co ×2 at 0.2609 0.6748 0.4722; neighbours 6 O at 2.02–2.17 Å
Co ×2 at 0.2360 0.8238 0.9696; neighbours 6 O at 2.03–2.15 Å
Co ×2 at 0.7565 0.1758 0.5295; neighbours 6 O at 2.01–2.15 Å
Cu ×1 at 0.7649 0.5000 0.1881; neighbours 6 O at 2.11–2.45 Å
Cu ×1 at 0.2690 0.5000 0.3115; neighbours 6 O at 2.11–2.45 Å
Cu ×1 at 0.2204 0.0000 0.8109; neighbours 6 O at 2.12–2.46 Å
Cu ×1 at 0.7453 0.0000 0.6915; neighbours 6 O at 2.12–2.38 Å
Cu ×1 at 0.3857 0.5000 0.7514; neighbours 6 O at 1.96–2.30 Å
Cu ×1 at 0.1346 0.0000 0.2608; neighbours 6 O at 2.09–2.47 Å
Cu ×1 at 0.6345 0.0000 0.2384; neighbours 5 O at 2.10–2.12 Å
Mo ×2 at 0.2703 0.2763 0.1545; neighbours 4 O at 1.75–1.83 Å
Mo ×2 at 0.7777 0.7234 0.3452; neighbours 4 O at 1.75–1.83 Å
Mo ×2 at 0.7103 0.7721 0.8428; neighbours 4 O at 1.74–1.83 Å
Mo ×2 at 0.2343 0.2257 0.6563; neighbours 4 O at 1.74–1.82 Å
Mo ×1 at 0.2055 0.5000 0.9468; neighbours 4 O at 1.70–1.83 Å
Mo ×1 at 0.7314 0.5000 0.5541; neighbours 4 O at 1.70–1.83 Å
Mo ×1 at 0.7754 0.0000 0.0502; neighbours 4 O at 1.72–1.82 Å
Mo ×1 at 0.2887 0.0000 0.4489; neighbours 4 O at 1.72–1.82 Å
O ×2 at 0.1669 0.6312 0.7023; neighbours 1 Mo at 1.75 Å, 1 Cu at 1.97 Å
O ×2 at 0.6054 0.3670 0.7979; neighbours 1 Mo at 1.74 Å, 1 Cu at 1.96 Å
O ×2 at 0.8634 0.1364 0.2980; neighbours 1 Mo at 1.75 Å, 2 Cu at 2.10–2.12 Å
O ×2 at 0.3599 0.8638 0.2017; neighbours 1 Mo at 1.75 Å, 2 Cu at 2.10–2.12 Å
O ×2 at 0.9453 0.8610 0.6270; neighbours 1 Mo at 1.80 Å, 1 Co at 2.01 Å, 1 Cu at 2.12 Å
O ×2 at 0.4361 0.1357 0.8748; neighbours 1 Mo at 1.79 Å, 1 Co at 2.03 Å, 1 Cu at 2.12 Å
O ×2 at 0.0634 0.3646 0.3759; neighbours 1 Mo at 1.80 Å, 1 Co at 2.02 Å, 1 Cu at 2.11 Å
O ×2 at 0.5539 0.6357 0.1243; neighbours 1 Mo at 1.80 Å, 1 Co at 2.02 Å, 1 Cu at 2.11 Å
O ×1 at 0.4466 0.5000 0.4907; neighbours 1 Mo at 1.83 Å, 2 Co at 2.09 Å
O ×1 at 0.9244 0.5000 0.0099; neighbours 1 Mo at 1.83 Å, 2 Co at 2.07 Å
O ×1 at 0.5729 0.0000 0.5119; neighbours 1 Mo at 1.82 Å, 2 Co at 2.09 Å
O ×1 at 0.0552 0.0000 0.9870; neighbours 1 Mo at 1.82 Å, 2 Co at 2.09 Å
O ×1 at 0.6384 0.5000 0.6454; neighbours 1 Mo at 1.70 Å, 1 Cu at 2.30 Å
O ×1 at 0.1156 0.5000 0.8544; neighbours 1 Mo at 1.70 Å, 1 Cu at 2.30 Å
O ×1 at 0.3790 0.0000 0.3560; neighbours 1 Mo at 1.72 Å, 1 Cu at 2.09 Å
O ×1 at 0.8724 0.0000 0.1432; neighbours 1 Mo at 1.72 Å, 2 Cu at 2.10–2.47 Å
O ×2 at 0.5853 0.7625 0.4280; neighbours 1 Mo at 1.83 Å, 2 Co at 2.05–2.10 Å
O ×2 at 0.0725 0.2370 0.0715; neighbours 1 Mo at 1.83 Å, 2 Co at 2.05–2.11 Å
O ×2 at 0.4290 0.2602 0.5736; neighbours 1 Mo at 1.82 Å, 2 Co at 2.05–2.10 Å
O ×2 at 0.9080 0.7339 0.9259; neighbours 1 Mo at 1.83 Å, 2 Co at 2.06–2.10 Å
O ×2 at 0.4310 0.8697 0.7139; neighbours 1 Mo at 1.74 Å, 2 Cu at 2.14–2.46 Å
O ×2 at 0.9186 0.1355 0.7873; neighbours 1 Mo at 1.75 Å, 2 Cu at 2.13–2.38 Å
O ×2 at 0.5744 0.3697 0.2878; neighbours 1 Mo at 1.75 Å, 2 Cu at 2.11–2.45 Å
O ×2 at 0.0713 0.6305 0.2120; neighbours 1 Mo at 1.75 Å, 2 Cu at 2.11–2.45 Å
O ×2 at 0.9308 0.6373 0.5362; neighbours 1 Mo at 1.79 Å, 2 Co at 2.08–2.15 Å
O ×2 at 0.4075 0.3634 0.9649; neighbours 1 Mo at 1.79 Å, 2 Co at 2.07–2.15 Å
O ×2 at 0.0878 0.1364 0.4662; neighbours 1 Mo at 1.79 Å, 2 Co at 2.08–2.17 Å
O ×2 at 0.5731 0.8636 0.0333; neighbours 1 Mo at 1.79 Å, 2 Co at 2.09–2.17 Å
Volume 949.9 Å³ per formula unit, formation energy −2830 kcal/mol

### Co5CuN4
Space group P2_1/m (No. 11), 20 atoms in the conventional cell
Cell: a = 4.677 Å, b = 5.816 Å, c = 7.187 Å, β = 96.12 °
Co ×4 at 0.2919 0.4761 0.8879; neighbours 3 N at 1.82–1.90 Å, 1 Co at 2.41 Å
Co ×4 at 0.2517 0.5280 0.5227; neighbours 4 N at 1.87–1.94 Å, 3 Co at 2.36–2.58 Å
Co ×2 at 0.7420 0.7500 0.7759; neighbours 4 N at 1.90–1.93 Å
Cu ×2 at 0.8145 0.2500 0.8356; neighbours 3 N at 2.03–2.09 Å
N ×4 at 0.9944 0.9854 0.7052; neighbours 4 Co at 1.82–1.91 Å, 1 Cu at 2.03 Å
N ×2 at 0.4873 0.7500 0.9699; neighbours 5 Co at 1.90–1.93 Å, 1 Cu at 2.09 Å
N ×2 at 0.5423 0.7500 0.5322; neighbours 5 Co at 1.87–1.94 Å
Volume 97.2 Å³ per formula unit, formation energy 68 kcal/mol

### Co2CuN2
Space group C2/m (No. 12), 10 atoms in the conventional cell
Cell: a = 5.564 Å, b = 3.219 Å, c = 6.294 Å, β = 107.36 °
Co ×4 at 0.2871 0.0000 0.8635; neighbours 4 N at 1.88–1.97 Å, 3 Co at 2.48 Å
Cu ×2 at 0.5000 0.0000 0.5000; neighbours 2 N at 1.86 Å
N ×4 at 0.8976 0.5000 0.1909; neighbours 1 Cu at 1.86 Å, 4 Co at 1.88–1.97 Å
Volume 53.8 Å³ per formula unit, formation energy 34 kcal/mol